Polymorphs of Li4MnP6O18 (calculated, ±4 kcal/mol)

1) C2/c, 321.9 Å³ per formula unit, energy above the lowest 0.0 kcal/mol; a = 12.421 Å, b = 8.124 Å, c = 12.816 Å, β = 95.3 °
   Li: 4 to 5 O at 1.88–2.30 Å
   Mn: 6 O at 2.15–2.19 Å
   P: 4 O at 1.47–1.61 Å
   O: 1 to 2 P at 1.47–1.61 Å, 0 to 3 Li at 1.88–2.30 Å, 0 to 1 Mn at 2.15–2.19 Å
2) P1, 327.9 Å³ per formula unit, energy above the lowest 3.9 kcal/mol; a = 7.052 Å, b = 7.427 Å, c = 7.713 Å, α = 116.6 °, β = 107.0 °, γ = 98.1 °
   Li: 4 to 5 O at 1.97–2.26 Å
   Mn: 5 O at 2.06–2.25 Å
   P: 4 O at 1.46–1.62 Å
   O: 1 to 2 P at 1.46–1.62 Å, 0 to 1 Mn at 2.06–2.25 Å, 0 to 3 Li at 1.97–2.26 Å


Polymorphs of Li4MnV3O8 (±10 kJ/mol)

A) C2/m, 142.1 Å³ per formula unit, energy above the lowest 0.0 kJ/mol
   Li: 6 O at 2.06–2.21 Å
   Mn: 6 O at 1.95–2.18 Å
   V: 6 O at 1.99–2.05 Å
   O: 0 to 1 Mn at 1.95–2.18 Å, 2 to 3 V at 1.99–2.05 Å, 3 Li at 2.06–2.21 Å

B) P-1, 142.1 Å³ per formula unit, energy above the lowest 0.0 kJ/mol
   Li: 6 O at 2.05–2.21 Å
   Mn: 6 O at 1.94–2.18 Å
   V: 6 O at 1.98–2.06 Å
   O: 0 to 1 Mn at 1.94–2.18 Å, 2 to 3 V at 1.98–2.06 Å, 3 Li at 2.05–2.21 Å

C) Pm, 166.4 Å³ per formula unit, energy above the lowest 87.9 kJ/mol
   Li: 5 O at 1.91–2.12 Å
   Mn: 5 O at 2.05–2.10 Å
   V: 5 O at 1.76–2.07 Å
   O: 2 to 3 Li at 1.91–2.12 Å, 0 to 2 Mn at 2.05–2.10 Å, 1 to 3 V at 1.76–2.07 Å


Polymorphs of Li4MnVP3O12 (±14 kJ/mol)

1) P1, 259.8 Å³ per formula unit, energy above the lowest 908.9 kJ/mol; a = 7.365 Å, b = 7.420 Å, c = 10.479 Å, α = 102.4 °, β = 106.8 °, γ = 99.5 °
   Li: 4 to 5 O at 1.85–2.36 Å
   Mn: 3 to 4 O at 1.93–2.61 Å
   V: 5 O at 1.60–1.98 Å
   P: 3 O at 1.49–1.65 Å, 0 to 1 P at 2.20–2.22 Å
   O: 0 to 1 O at 1.47 Å, 0 to 1 V at 1.60–1.98 Å, 0 to 3 Li at 1.85–2.36 Å, 0 to 1 P at 1.49–1.65 Å, 0 to 1 Mn at 1.93–2.61 Å

2) P-1, 231.0 Å³ per formula unit, energy above the lowest 1.3 kJ/mol; a = 8.307 Å, b = 8.368 Å, c = 8.994 Å, α = 90.9 °, β = 116.9 °, γ = 119.5 °
   Li: 3 to 4 O at 1.90–2.12 Å
   Mn: 6 O at 2.11–2.25 Å
   V: 6 O at 1.91–2.10 Å
   P: 4 O at 1.51–1.56 Å
   O: 1 P at 1.51–1.56 Å, 0 to 2 Li at 1.90–2.12 Å, 0 to 1 Mn at 2.11–2.25 Å, 0 to 1 V at 1.91–2.10 Å

3) P1, 231.1 Å³ per formula unit, energy above the lowest 17.4 kJ/mol; a = 8.325 Å, b = 8.338 Å, c = 9.049 Å, α = 90.1 °, β = 117.3 °, γ = 119.8 °
   Li: 4 to 5 O at 1.87–2.29 Å
   Mn: 6 O at 2.00–2.23 Å
   V: 6 O at 1.94–2.11 Å
   P: 4 O at 1.49–1.58 Å
   O: 1 P at 1.49–1.58 Å, 0 to 2 Li at 1.87–2.29 Å, 0 to 1 Mn at 2.00–2.23 Å, 0 to 1 V at 1.94–2.11 Å

4) P-1, 234.3 Å³ per formula unit, energy above the lowest 0.0 kJ/mol; a = 8.265 Å, b = 8.292 Å, c = 9.181 Å, α = 116.4 °, β = 90.6 °, γ = 119.5 °
   Li: 3 to 4 O at 1.85–2.18 Å
   Mn: 6 O at 2.06–2.29 Å
   V: 6 O at 1.95–2.07 Å
   P: 4 O at 1.49–1.57 Å
   O: 1 P at 1.49–1.57 Å, 0 to 2 Li at 1.85–2.18 Å, 0 to 1 V at 1.95–2.07 Å, 0 to 1 Mn at 2.06–2.29 Å